## Crystal structures (calculated, ±1.2 kcal/mol per atom)

### BaPtSi
Space group P2_13 (No. 198), 12 atoms in the conventional cell
Cell: a = 6.621 Å
Ba ×4 at 0.8845 0.8845 0.8845
Si ×4 at 0.5963 0.5963 0.5963
Pt ×4 at 0.1570 0.1570 0.1570
Volume 72.6 Å³ per formula unit, formation energy -65 kcal/mol

### TiSn4O10
Space group P-1 (No. 2), 30 atoms in the conventional cell
Cell: a = 4.697 Å, b = 5.643 Å, c = 13.290 Å, α = 78.90 °, β = 89.93 °, γ = 89.92 °
Ti ×2 at 1.0000 0.1016 0.1988
Sn ×2 at 0.4998 0.6013 0.1996
Sn ×1 at 0.5000 0.0000 0.0000
Sn ×2 at 0.5024 0.1996 0.3977
Sn ×2 at 1.0000 0.2966 0.6014
Sn ×1 at 0.0000 0.5000 0.0000
O ×2 at 0.8100 0.1768 0.0656
O ×2 at 0.8079 0.9754 0.6673
O ×2 at 0.8088 0.5935 0.8581
O ×2 at 0.8083 0.7970 0.2568
O ×2 at 0.8086 0.3819 0.4602
O ×2 at 0.7062 0.0827 0.8616
O ×2 at 0.7064 0.2842 0.2590
O ×2 at 0.6885 0.4777 0.6605
O ×2 at 0.6938 0.8826 0.4614
O ×2 at 0.6889 0.6785 0.0592
Volume 172.8 Å³ per formula unit, formation energy -773 kcal/mol

### SmMnGe
Space group Pnma (No. 62), 12 atoms in the conventional cell
Cell: a = 7.188 Å, b = 4.213 Å, c = 8.136 Å
Sm ×4 at 0.5198 0.2500 0.3200
Mn ×4 at 0.1415 0.2500 0.5596
Ge ×4 at 0.7767 0.2500 0.6183
Volume 61.6 Å³ per formula unit, formation energy -46 kcal/mol

### CePt2Ge2
Space group I4/mmm (No. 139), 10 atoms in the conventional cell
Cell: a = 4.285 Å, c = 10.071 Å
Ce ×2 at 0.0000 0.0000 0.0000
Ge ×4 at 0.5000 0.5000 0.1219
Pt ×4 at 0.0000 0.5000 0.2500
Volume 92.5 Å³ per formula unit, formation energy -104 kcal/mol

### RbAg2As3Se6
Space group P2_1/c (No. 14), 48 atoms in the conventional cell
Cell: a = 9.886 Å, b = 7.527 Å, c = 19.677 Å, β = 119.66 °
Rb ×4 at 0.3397 0.1814 0.3321
Ag ×4 at 0.0475 0.4652 0.5814
Ag ×4 at 0.1526 0.4902 0.0021
As ×4 at 0.5455 0.8499 0.8522
As ×4 at 0.8462 0.3732 0.7756
As ×4 at 0.2913 0.6146 0.4200
Se ×4 at 0.0535 0.2437 0.3916
Se ×4 at 0.3636 0.8072 0.2335
Se ×4 at 0.0913 0.7171 0.8130
Se ×4 at 0.7578 0.3144 0.4775
Se ×4 at 0.7678 0.6993 0.8677
Se ×4 at 0.4852 0.1973 0.5478
Volume 318.1 Å³ per formula unit, formation energy -97 kcal/mol

### SmN3O9
Space group R-3c (No. 167), 312 atoms in the conventional cell
Cell: a = 17.054 Å, c = 14.410 Å
Sm ×6 at 0.0000 0.0000 0.0000
Sm ×18 at 0.5347 0.5347 0.7500
N ×36 at 0.6038 0.7323 0.7506
N ×36 at 0.5558 0.3753 0.7071
O ×36 at 0.6091 0.6937 0.6772
O ×36 at 0.5782 0.6870 0.8231
O ×36 at 0.6225 0.8124 0.7470
O ×36 at 0.5937 0.4223 0.7802
O ×36 at 0.5636 0.3086 0.6920
O ×36 at 0.5141 0.4005 0.6572
Volume 151.2 Å³ per formula unit, formation energy -303 kcal/mol